## Mixtures of solids and their lowest-energy products at 0 K (calculated)

CdCl2 + 2 GaCl3 -> CdGa2Cl8
Formation energies (kcal/mol): CdCl2 -94; GaCl3 -125; CdGa2Cl8 -350.
ΔE = 1×(-350) − 1×(-94) − 2×(-125) = -6 ± 1.8 kcal/mol

5 PtTe + Sb2Te3 -> PtSb2 + 4 PtTe2
Formation energies (kcal/mol): PtTe -14; Sb2Te3 -13; PtSb2 -37; PtTe2 -27.
ΔE = 1×(-37) + 4×(-27) − 5×(-14) − 1×(-13) = -62 ± 10 kcal/mol

EuN + Mn: no products of lower energy found

Lu2Te3 + Na2Te: no products of lower energy found


3 Np2Se5 + 10 Ho ⟶ Np + 10 HoSe + 5 NpSe
Formation energies (kJ/mol): Np2Se5 -950.0; Ho 0.0; Np 0.0; HoSe -390.4; NpSe -315.8.
ΔE = 1×(0.0) + 10×(-390.4) + 5×(-315.8) − 3×(-950.0) − 10×(0.0) ≈ -2633 ± 110 kJ/mol

GaCl3 + YbCl3: no products of lower energy found

4 NbCl5 + 5 Hf ⟶ 4 Nb + 5 HfCl4
Formation energies (kJ/mol): NbCl5 -809.76; Hf 0.00; Nb 0.00; HfCl4 -1003.13.
ΔE = 4×(0.00) + 5×(-1003.13) − 4×(-809.76) − 5×(0.00) ≈ -1777 ± 60 kJ/mol

FeI2 + 11 PtI2 ⟶ FePt3 + 8 PtI3
Formation energies (kJ/mol): FeI2 -114.3; PtI2 -33.5; FePt3 -97.1; PtI3 -52.3.
ΔE = 1×(-97.1) + 8×(-52.3) − 1×(-114.3) − 11×(-33.5) ≈ -33 ± 30 kJ/mol